## Relaxed crystal structures (computed, ±0.03 eV per atom)

### RbReO4
Space group I4_1/a (No. 88), 24 atoms in the conventional cell, origin choice 2
Cell: a = 5.820 Å, c = 12.922 Å
Rb ×4 at 0.0000 0.2500 0.6250; neighbours 8 O at 2.88–2.95 Å
Re ×4 at 0.5000 0.7500 0.6250; neighbours 4 O at 1.73 Å
O ×16 at 0.1185 0.5366 0.7986; neighbours 1 Re at 1.73 Å, 2 Rb at 2.88–2.95 Å
Volume 109.4 Å³ per formula unit, formation energy -11.61 eV per formula unit

### Zn3Ni3As4O16
Space group P2_1/c (No. 14), 52 atoms in the conventional cell
Cell: a = 8.234 Å, b = 5.112 Å, c = 15.494 Å, β = 109.52 °
Zn ×4 at 0.2186 0.5687 0.7237; neighbours 4 O at 1.89–2.09 Å
Zn ×2 at 0.5000 0.5000 0.0000; neighbours 6 O at 2.06–2.13 Å
Ni ×4 at 0.2761 0.4667 0.1226; neighbours 6 O at 1.97–2.27 Å
Ni ×2 at 0.0000 0.0000 0.0000; neighbours 4 O at 1.96–1.99 Å
As ×4 at 0.4562 0.0058 0.8540; neighbours 4 O at 1.65–1.70 Å
As ×4 at 0.0805 0.4676 0.8953; neighbours 4 O at 1.64–1.74 Å
O ×4 at 0.6970 0.4379 0.7486; neighbours 1 As at 1.70 Å, 1 Ni at 1.99 Å, 1 Zn at 2.01 Å
O ×4 at 0.7538 0.8949 0.5102; neighbours 1 As at 1.68 Å, 1 Ni at 2.02 Å, 1 Zn at 2.11 Å
O ×4 at 0.1139 0.3973 0.7992; neighbours 1 As at 1.64 Å, 1 Zn at 1.89 Å
O ×4 at 0.3576 0.3930 0.6575; neighbours 1 As at 1.70 Å, 1 Ni at 1.97 Å, 1 Zn at 1.99 Å
O ×4 at 0.9754 0.7523 0.3986; neighbours 1 As at 1.68 Å, 2 Ni at 1.99–2.27 Å
O ×4 at 0.3962 0.6658 0.4287; neighbours 1 As at 1.65 Å, 1 Zn at 2.06 Å
O ×4 at 0.9192 0.2531 0.8995; neighbours 1 As at 1.74 Å, 2 Ni at 1.96–2.09 Å, 1 Zn at 2.09 Å
O ×4 at 0.5053 0.6699 0.1263; neighbours 1 As at 1.70 Å, 1 Zn at 2.13 Å, 1 Ni at 2.14 Å
Volume 307.4 Å³ per formula unit, formation energy -39.81 eV per formula unit